## Relaxed crystal structures (computed, machine-learned potential, ±0.05 eV/atom)

TmGa6
Space group P4/nbm (No. 125), 14 atoms in the conventional cell
Cell: a = 5.873 Å, c = 7.477 Å
Tm ×2; neighbours 16 Ga at 3.01–3.76 Å, 4 Tm at 4.15 Å
Ga ×4; neighbours 5 Ga at 2.41–2.59 Å, 4 Tm at 3.17 Å
Ga ×8; neighbours 6 Ga at 2.53–3.03 Å, 2 Tm at 3.01–3.76 Å
Volume 128.9 Å³ per formula unit, formation energy -0.351 eV/atom
Same arrangement of atoms: ErGa6, HoGa6

K4Li3Mn2O8
Space group Pc (No. 7), 34 atoms in the conventional cell
Cell: a = 5.555 Å, b = 8.301 Å, c = 11.091 Å, β = 107.51 °
K ×2; neighbours 8 O at 2.53–3.37 Å
K ×2; neighbours 7 O at 2.62–3.05 Å
K ×2; neighbours 7 O at 2.72–3.24 Å
K ×2; neighbours 6 O at 2.67–2.96 Å
Li ×2; neighbours 4 O at 1.84–2.19 Å
Li ×2; neighbours 4 O at 1.90–1.96 Å
Li ×2; neighbours 4 O at 1.94–2.08 Å
Mn ×2; neighbours 4 O at 1.67–1.73 Å
Mn ×2; neighbours 4 O at 1.74–1.81 Å
O ×2; neighbours 1 Mn at 1.74 Å, 1 Li at 1.84 Å, 3 K at 2.53–2.96 Å
O ×2; neighbours 1 Mn at 1.69 Å, 1 Li at 1.98 Å, 4 K at 2.66–3.24 Å
O ×2; neighbours 1 Mn at 1.77 Å, 2 Li at 1.88–1.90 Å, 2 K at 2.62–2.80 Å
O ×2; neighbours 1 Mn at 1.81 Å, 1 Li at 1.94 Å, 4 K at 2.73–2.98 Å
O ×2; neighbours 1 Mn at 1.81 Å, 2 Li at 1.91–1.98 Å, 4 K at 2.77–3.37 Å
O ×2; neighbours 1 Mn at 1.73 Å, 2 Li at 1.96–2.08 Å, 4 K at 2.72–3.33 Å
O ×2; neighbours 1 Mn at 1.67 Å, 5 K at 2.67–3.04 Å
O ×2; neighbours 1 Mn at 1.73 Å, 3 Li at 1.95–2.19 Å, 2 K at 2.69–2.73 Å
Volume 243.9 Å³ per formula unit, formation energy -1.864 eV/atom